Hydrides of Lu (calculated, machine-learned potential, ±5 kJ/mol per atom of the compound)

- LuH2: H per Lu 2.00, formation energy per Lu -213 kJ/mol, formation energy per H -107 kJ/mol
- LuH3: H per Lu 3.00, formation energy per Lu -255 kJ/mol, formation energy per H -85 kJ/mol

2 LuH2 + H2 → 2 LuH3: -84 ± 40 kJ/mol, or -42 per H


Nitrides of Mn (±1.2 kcal/mol per atom of the compound)

compound: Mn4N, Mn2N, Mn3N2, MnN
N per Mn: 0.25, 0.50, 0.67, 1.00
formation energy per Mn (kcal/mol): -6, -11, -14, -16
formation energy per N (kcal/mol): -25, -22, -20, -16

2 Mn4N + N2 → 4 Mn2N: -38 ± 20 kcal/mol, or -19 per N
6 Mn2N + N2 -> 4 Mn3N2: -32 ± 40 kcal/mol, or -16 per N